## Relaxed crystal structures (computed, from a machine-learned potential, ±0.03 eV per atom)

### Mn3TiSb2P6O24
Space group P1 (No. 1), 36 atoms in the conventional cell
Cell: a = 8.191 Å, b = 8.316 Å, c = 8.849 Å, α = 91.29 °, β = 115.74 °, γ = 118.90 °
Ti ×1 at 0.2676 0.1423 0.4204; neighbours 6 O at 1.88–2.01 Å
Mn ×1 at 0.6303 0.8394 0.4975; neighbours 6 O at 1.83–2.66 Å
Mn ×1 at 0.3851 0.6377 0.0327; neighbours 5 O at 2.04–2.42 Å
Mn ×1 at 0.6917 0.3498 0.0420; neighbours 6 O at 1.89–2.21 Å
Sb ×1 at 0.9188 0.9684 0.9111; neighbours 3 O at 2.00–2.07 Å
Sb ×1 at 0.0475 0.5212 0.5577; neighbours 4 O at 2.01–2.43 Å
P ×1 at 0.7860 0.0609 0.2341; neighbours 4 O at 1.52–1.55 Å
P ×1 at 0.1723 0.7385 0.2457; neighbours 4 O at 1.51–1.56 Å
P ×1 at 0.5673 0.4756 0.3045; neighbours 4 O at 1.51–1.55 Å
P ×1 at 0.5066 0.5284 0.7513; neighbours 4 O at 1.50–1.60 Å
P ×1 at 0.7710 0.2384 0.7360; neighbours 4 O at 1.50–1.61 Å
P ×1 at 0.2047 0.9592 0.7329; neighbours 4 O at 1.49–1.56 Å
O ×1 at 0.5482 0.4723 0.1265; neighbours 1 P at 1.51 Å, 2 Mn at 2.21–2.29 Å
O ×1 at 0.6533 0.8914 0.0718; neighbours 1 P at 1.52 Å, 1 Mn at 2.06 Å
O ×1 at 0.6345 0.7356 0.7299; neighbours 1 P at 1.60 Å, 1 Sb at 2.00 Å, 1 Mn at 2.24 Å
O ×1 at 0.2260 0.7196 0.1064; neighbours 1 P at 1.51 Å, 1 Mn at 2.04 Å
O ×1 at 0.3864 0.3914 0.5725; neighbours 1 P at 1.50 Å, 1 Ti at 1.96 Å
O ×1 at 0.3451 0.5232 0.7966; neighbours 1 P at 1.52 Å, 1 Mn at 2.10 Å, 1 Sb at 2.43 Å
O ×1 at 0.8000 0.0654 0.7013; neighbours 1 P at 1.61 Å, 1 Mn at 1.97 Å, 1 Sb at 2.07 Å
O ×1 at 0.9551 0.4181 0.7329; neighbours 1 P at 1.54 Å, 1 Sb at 2.04 Å
O ×1 at 0.7677 0.0059 0.3922; neighbours 1 P at 1.53 Å, 1 Mn at 1.87 Å
O ×1 at 0.2245 0.7832 0.7306; neighbours 1 P at 1.55 Å, 1 Sb at 2.01 Å
O ×1 at 0.0257 0.1554 0.2849; neighbours 1 P at 1.55 Å, 1 Ti at 1.88 Å
O ×1 at 0.3469 0.7791 0.4347; neighbours 1 P at 1.54 Å, 1 Mn at 1.92 Å
O ×1 at 0.5515 0.1785 0.5900; neighbours 1 P at 1.50 Å, 1 Ti at 2.01 Å
O ×1 at 0.0014 0.8970 0.7494; neighbours 1 P at 1.56 Å, 1 Sb at 2.01 Å, 1 Mn at 2.66 Å
O ×1 at 0.7256 0.2102 0.2070; neighbours 1 P at 1.53 Å, 1 Mn at 1.89 Å
O ×1 at 0.1545 0.9987 0.5560; neighbours 1 P at 1.52 Å, 1 Ti at 1.92 Å
O ×1 at 0.9654 0.5597 0.2196; neighbours 1 P at 1.53 Å, 1 Mn at 1.89 Å
O ×1 at 0.1456 0.9117 0.2489; neighbours 1 P at 1.56 Å, 1 Ti at 1.92 Å
O ×1 at 0.7933 0.5540 0.4607; neighbours 1 P at 1.53 Å, 1 Sb at 2.04 Å
O ×1 at 0.5019 0.6167 0.3304; neighbours 1 P at 1.55 Å, 2 Mn at 1.83–2.42 Å
O ×1 at 0.8138 0.2541 0.9205; neighbours 1 P at 1.50 Å, 1 Mn at 2.11 Å
O ×1 at 0.4030 0.2758 0.2944; neighbours 1 P at 1.52 Å, 1 Ti at 1.91 Å
O ×1 at 0.3990 0.1308 0.8846; neighbours 1 P at 1.49 Å, 1 Mn at 1.94 Å
O ×1 at 0.6825 0.5126 0.8924; neighbours 1 P at 1.51 Å, 1 Mn at 1.92 Å
Volume 454.2 Å³ per formula unit, formation energy -84.58 eV per formula unit

---

### Mn3VSb2P6O24
Space group P1 (No. 1), 36 atoms in the conventional cell
Cell: a = 8.170 Å, b = 8.320 Å, c = 8.946 Å, α = 117.68 °, β = 90.44 °, γ = 118.68 °
Mn ×1 at 0.6592 0.4013 0.0265; neighbours 6 O at 2.04–2.62 Å
Mn ×1 at 0.8617 0.6599 0.5019; neighbours 6 O at 1.84–2.41 Å
Mn ×1 at 0.3515 0.6923 0.0427; neighbours 6 O at 1.89–2.22 Å
V ×1 at 0.1501 0.2704 0.4179; neighbours 6 O at 1.78–1.97 Å
Sb ×1 at 0.9673 0.9356 0.9116; neighbours 3 O at 1.98–2.07 Å
Sb ×1 at 0.5136 0.0465 0.5608; neighbours 4 O at 2.01–2.34 Å
P ×1 at 0.2426 0.2227 0.7549; neighbours 4 O at 1.50–1.59 Å
P ×1 at 0.9647 0.4975 0.7396; neighbours 4 O at 1.50–1.61 Å
P ×1 at 0.5203 0.7634 0.7192; neighbours 4 O at 1.50–1.59 Å
P ×1 at 0.4592 0.1804 0.2384; neighbours 4 O at 1.50–1.58 Å
P ×1 at 0.0738 0.5069 0.2479; neighbours 4 O at 1.51–1.55 Å
P ×1 at 0.7420 0.8309 0.3013; neighbours 4 O at 1.51–1.55 Å
O ×1 at 0.1071 0.6634 0.9212; neighbours 1 P at 1.50 Å, 1 Mn at 2.12 Å
O ×1 at 0.4886 0.7488 0.8784; neighbours 1 P at 1.50 Å, 1 Mn at 1.95 Å
O ×1 at 0.2113 0.3854 0.8986; neighbours 1 P at 1.51 Å, 1 Mn at 1.90 Å
O ×1 at 0.1004 0.0022 0.7453; neighbours 1 P at 1.59 Å, 1 Sb at 1.98 Å, 1 Mn at 2.34 Å
O ×1 at 0.1784 0.1723 0.5726; neighbours 1 P at 1.50 Å, 1 V at 1.97 Å
O ×1 at 0.4491 0.2721 0.7947; neighbours 1 P at 1.53 Å, 1 Mn at 2.12 Å, 1 Sb at 2.34 Å
O ×1 at 0.9012 0.6368 0.7069; neighbours 1 P at 1.61 Å, 1 Mn at 1.97 Å, 1 Sb at 2.07 Å
O ×1 at 0.7775 0.3205 0.7433; neighbours 1 P at 1.55 Å, 1 Sb at 2.07 Å, 1 Mn at 2.62 Å
O ×1 at 0.6252 0.3802 0.4028; neighbours 1 P at 1.52 Å, 1 Mn at 1.92 Å
O ×1 at 0.5040 0.9456 0.7282; neighbours 1 P at 1.55 Å, 1 Sb at 2.01 Å
O ×1 at 0.2643 0.1417 0.2894; neighbours 1 P at 1.58 Å, 1 V at 1.78 Å
O ×1 at 0.0772 0.6518 0.4379; neighbours 1 P at 1.55 Å, 1 Mn at 1.88 Å
O ×1 at 0.0320 0.4016 0.5854; neighbours 1 P at 1.50 Å, 1 V at 1.97 Å
O ×1 at 0.7396 0.8337 0.7250; neighbours 1 P at 1.59 Å, 1 Sb at 2.02 Å, 1 Mn at 2.41 Å
O ×1 at 0.4781 0.9938 0.2054; neighbours 1 P at 1.53 Å, 1 Mn at 1.89 Å
O ×1 at 0.3932 0.5542 0.5438; neighbours 1 P at 1.51 Å, 1 V at 1.94 Å
O ×1 at 0.2588 0.6639 0.2273; neighbours 1 P at 1.54 Å, 1 Mn at 1.89 Å
O ×1 at 0.0964 0.3325 0.2481; neighbours 1 P at 1.55 Å, 1 V at 1.92 Å
O ×1 at 0.6731 0.9171 0.4608; neighbours 1 P at 1.52 Å, 1 Sb at 2.03 Å
O ×1 at 0.8231 0.7079 0.3276; neighbours 1 P at 1.55 Å, 2 Mn at 1.84–2.42 Å
O ×1 at 0.8986 0.0149 0.2859; neighbours 1 P at 1.52 Å, 1 V at 1.89 Å
O ×1 at 0.5877 0.6613 0.1230; neighbours 1 P at 1.51 Å, 2 Mn at 2.22–2.29 Å
O ×1 at 0.4394 0.1978 0.0803; neighbours 1 P at 1.50 Å, 1 Mn at 2.04 Å
O ×1 at 0.8895 0.3928 0.1053; neighbours 1 P at 1.51 Å, 1 Mn at 2.05 Å
Volume 451.1 Å³ per formula unit, formation energy -81.72 eV per formula unit

---

### MnV3Sb2P6O24
Space group P1 (No. 1), 36 atoms in the conventional cell
Cell: a = 8.434 Å, b = 8.442 Å, c = 8.944 Å, α = 62.03 °, β = 61.90 °, γ = 60.06 °
Mn ×1 at 0.8409 0.8410 0.4781; neighbours 6 O at 2.02–2.31 Å
V ×1 at 0.3447 0.3455 0.9647; neighbours 6 O at 1.80–2.06 Å
V ×1 at 0.1468 0.1469 0.5601; neighbours 6 O at 1.96–2.02 Å
V ×1 at 0.6489 0.6473 0.0561; neighbours 6 O at 1.97–2.02 Å
Sb ×1 at 0.9787 0.9791 0.0638; neighbours 3 O at 2.02 Å
Sb ×1 at 0.4748 0.4766 0.5709; neighbours 3 O at 2.06 Å
P ×1 at 0.4601 0.0482 0.7434; neighbours 4 O at 1.50–1.62 Å
P ×1 at 0.7474 0.4600 0.7452; neighbours 4 O at 1.51–1.62 Å
P ×1 at 0.0470 0.7477 0.7455; neighbours 4 O at 1.51–1.62 Å
P ×1 at 0.9586 0.2534 0.2471; neighbours 4 O at 1.50–1.58 Å
P ×1 at 0.2548 0.5426 0.2449; neighbours 4 O at 1.49–1.58 Å
P ×1 at 0.5414 0.9586 0.2454; neighbours 4 O at 1.50–1.58 Å
O ×1 at 0.6904 0.4975 0.9160; neighbours 1 P at 1.51 Å, 1 V at 1.98 Å
O ×1 at 0.8962 0.6860 0.9140; neighbours 1 P at 1.51 Å, 1 V at 1.97 Å
O ×1 at 0.5010 0.8971 0.9114; neighbours 1 P at 1.50 Å, 1 V at 2.00 Å
O ×1 at 0.2927 0.0454 0.7238; neighbours 1 P at 1.52 Å, 1 V at 1.96 Å
O ×1 at 0.6311 0.0582 0.5777; neighbours 1 P at 1.51 Å, 1 Mn at 2.02 Å
O ×1 at 0.3838 0.2558 0.7673; neighbours 1 P at 1.62 Å, 1 Sb at 2.06 Å, 1 V at 2.06 Å
O ×1 at 0.9369 0.2938 0.7239; neighbours 1 P at 1.51 Å, 1 V at 1.97 Å
O ×1 at 0.5919 0.3852 0.7672; neighbours 1 P at 1.62 Å, 1 V at 2.06 Å, 1 Sb at 2.06 Å
O ×1 at 0.9893 0.2198 0.4132; neighbours 1 P at 1.50 Å, 1 V at 1.98 Å
O ×1 at 0.2546 0.5920 0.7684; neighbours 1 P at 1.62 Å, 1 Sb at 2.06 Å, 1 V at 2.06 Å
O ×1 at 0.9795 0.0574 0.2454; neighbours 1 P at 1.58 Å, 1 Sb at 2.02 Å, 1 Mn at 2.30 Å
O ×1 at 0.2254 0.3793 0.4103; neighbours 1 P at 1.49 Å, 1 V at 2.02 Å
O ×1 at 0.7310 0.6328 0.5819; neighbours 1 P at 1.51 Å, 1 Mn at 2.02 Å
O ×1 at 0.0413 0.9363 0.7298; neighbours 1 P at 1.51 Å, 1 V at 2.01 Å
O ×1 at 0.7660 0.4012 0.2308; neighbours 1 P at 1.50 Å, 1 V at 2.02 Å
O ×1 at 0.0568 0.7329 0.5795; neighbours 1 P at 1.51 Å, 1 Mn at 2.02 Å
O ×1 at 0.4031 0.6063 0.2248; neighbours 1 P at 1.50 Å, 1 V at 1.99 Å
O ×1 at 0.0582 0.7187 0.2440; neighbours 1 P at 1.58 Å, 1 Sb at 2.03 Å, 1 Mn at 2.31 Å
O ×1 at 0.6056 0.7667 0.2252; neighbours 1 P at 1.50 Å, 1 V at 1.99 Å
O ×1 at 0.3781 0.9849 0.4123; neighbours 1 P at 1.50 Å, 1 V at 2.01 Å
O ×1 at 0.7182 0.9789 0.2448; neighbours 1 P at 1.58 Å, 1 Sb at 2.02 Å, 1 Mn at 2.31 Å
O ×1 at 0.4981 0.1195 0.0747; neighbours 1 P at 1.55 Å, 1 V at 1.80 Å
O ×1 at 0.1186 0.3076 0.0753; neighbours 1 P at 1.55 Å, 1 V at 1.80 Å
O ×1 at 0.3082 0.4997 0.0731; neighbours 1 P at 1.55 Å, 1 V at 1.80 Å
Volume 463.4 Å³ per formula unit, formation energy -84.59 eV per formula unit

---

### Mn2SiP4O14
Space group C2/c (No. 15), 84 atoms in the conventional cell
Cell: a = 17.069 Å, b = 5.037 Å, c = 12.337 Å, β = 103.45 °
Mn ×8 at 0.7463 0.6533 0.1313; neighbours 6 O at 2.07–2.28 Å
Si ×4 at 0.5000 0.3477 0.2500; neighbours 4 O at 1.59 Å
P ×8 at 0.6337 0.3314 0.9145; neighbours 4 O at 1.48–1.59 Å
P ×8 at 0.6216 0.1403 0.1319; neighbours 4 O at 1.48–1.59 Å
O ×8 at 0.5639 0.4656 0.8294; neighbours 1 P at 1.55 Å, 1 Si at 1.59 Å
O ×8 at 0.7981 0.9767 0.0469; neighbours 1 P at 1.50 Å, 2 Mn at 2.22–2.25 Å
O ×8 at 0.8476 0.4266 0.1309; neighbours 1 P at 1.48 Å, 1 Mn at 2.07 Å
O ×8 at 0.5912 0.2852 0.0151; neighbours 2 P at 1.59 Å
O ×8 at 0.5431 0.8397 0.6759; neighbours 1 P at 1.56 Å, 1 Si at 1.61 Å
O ×8 at 0.6393 0.1427 0.6166; neighbours 1 P at 1.48 Å, 1 Mn at 2.07 Å
O ×8 at 0.8110 0.1952 0.7985; neighbours 1 P at 1.51 Å, 2 Mn at 2.23–2.28 Å
Volume 257.9 Å³ per formula unit, formation energy -54.24 eV per formula unit

---

### Mn3SnP6O24
Space group P1 (No. 1), 34 atoms in the conventional cell
Cell: a = 8.075 Å, b = 8.117 Å, c = 8.359 Å, α = 117.79 °, β = 90.67 °, γ = 119.32 °
Mn ×1 at 0.8497 0.7102 0.5627; neighbours 6 O at 1.85–1.96 Å
Mn ×1 at 0.6472 0.2894 0.9245; neighbours 6 O at 1.80–1.93 Å
Mn ×1 at 0.3534 0.7158 0.0842; neighbours 6 O at 1.83–1.96 Å
Sn ×1 at 0.1493 0.2753 0.4198; neighbours 6 O at 1.98–2.04 Å
P ×1 at 0.2525 0.2166 0.7588; neighbours 4 O at 1.53–1.55 Å
P ×1 at 0.9489 0.4943 0.7472; neighbours 4 O at 1.50–1.62 Å
P ×1 at 0.5197 0.7801 0.7404; neighbours 4 O at 1.49–1.56 Å
P ×1 at 0.7390 0.7700 0.2464; neighbours 4 O at 1.52–1.54 Å
P ×1 at 0.4858 0.2195 0.2581; neighbours 4 O at 1.52–1.55 Å
P ×1 at 0.0394 0.5073 0.2462; neighbours 4 O at 1.51–1.59 Å
O ×1 at 0.9147 0.3959 0.0352; neighbours 1 P at 1.59 Å, 1 Mn at 1.91 Å
O ×1 at 0.6790 0.5577 0.0581; neighbours 1 P at 1.52 Å, 1 Mn at 1.80 Å
O ×1 at 0.9953 0.6848 0.7226; neighbours 1 P at 1.52 Å, 1 Mn at 1.92 Å
O ×1 at 0.5832 0.2201 0.1036; neighbours 1 P at 1.52 Å, 1 Mn at 1.83 Å
O ×1 at 0.0004 0.3377 0.6111; neighbours 1 P at 1.50 Å, 1 Sn at 2.04 Å
O ×1 at 0.7366 0.3619 0.7486; neighbours 1 P at 1.52 Å, 1 Mn at 1.86 Å
O ×1 at 0.7127 0.7793 0.7507; neighbours 1 P at 1.56 Å, 1 Mn at 1.96 Å
O ×1 at 0.6176 0.0080 0.7561; neighbours 1 P at 1.55 Å, 1 Mn at 1.93 Å
O ×1 at 0.7020 0.7279 0.4076; neighbours 1 P at 1.54 Å, 1 Mn at 1.85 Å
O ×1 at 0.3831 0.1428 0.7995; neighbours 1 P at 1.55 Å, 1 Mn at 1.83 Å
O ×1 at 0.9552 0.9467 0.2872; neighbours 1 P at 1.52 Å, 1 Sn at 1.98 Å
O ×1 at 0.6518 0.4070 0.4526; neighbours 1 P at 1.55 Å, 1 Mn at 1.86 Å
O ×1 at 0.3597 0.6087 0.5519; neighbours 1 P at 1.49 Å, 1 Sn at 2.02 Å
O ×1 at 0.0354 0.0229 0.6958; neighbours 1 P at 1.53 Å, 1 Mn at 1.88 Å
O ×1 at 0.6102 0.8493 0.2200; neighbours 1 P at 1.53 Å, 1 Mn at 1.83 Å
O ×1 at 0.3045 0.2689 0.6057; neighbours 1 P at 1.53 Å, 1 Sn at 2.02 Å
O ×1 at 0.3991 0.9969 0.2431; neighbours 1 P at 1.52 Å, 1 Mn at 1.86 Å
O ×1 at 0.3157 0.2505 0.2431; neighbours 1 P at 1.53 Å, 1 Sn at 2.02 Å
O ×1 at 0.2565 0.6515 0.2602; neighbours 1 P at 1.52 Å, 1 Mn at 1.84 Å
O ×1 at 0.9869 0.6614 0.3889; neighbours 1 P at 1.52 Å, 1 Mn at 1.85 Å
O ×1 at 0.4444 0.7777 0.9017; neighbours 1 P at 1.49 Å, 1 Mn at 1.87 Å
O ×1 at 0.9927 0.3136 0.2645; neighbours 1 P at 1.51 Å, 1 Sn at 2.03 Å
O ×1 at 0.2878 0.4223 0.9413; neighbours 1 P at 1.53 Å, 1 Mn at 1.87 Å
O ×1 at 0.0905 0.6282 0.9625; neighbours 1 P at 1.62 Å, 1 Mn at 1.96 Å
Volume 401.6 Å³ per formula unit, formation energy -69.84 eV per formula unit

---

### Mn2SnP3O12
Space group P-1 (No. 2), 36 atoms in the conventional cell
Cell: a = 8.261 Å, b = 8.372 Å, c = 8.492 Å, α = 61.52 °, β = 62.58 °, γ = 62.55 °
Mn ×2 at 0.1600 0.1462 0.1566; neighbours 6 O at 2.01–2.34 Å
Mn ×2 at 0.3517 0.3508 0.3475; neighbours 6 O at 1.86–2.25 Å
Sn ×1 at 0.0000 0.0000 0.0000; neighbours 6 O at 2.02–2.09 Å
Sn ×1 at 0.5000 0.5000 0.5000; neighbours 6 O at 2.04–2.14 Å
P ×2 at 0.7478 0.0556 0.4471; neighbours 4 O at 1.49–1.60 Å
P ×2 at 0.0508 0.4536 0.7525; neighbours 4 O at 1.48–1.58 Å
P ×2 at 0.4432 0.7478 0.0586; neighbours 4 O at 1.49–1.60 Å
O ×2 at 0.3298 0.1059 0.4839; neighbours 1 P at 1.51 Å, 1 Mn at 1.86 Å
O ×2 at 0.5083 0.3230 0.0936; neighbours 1 P at 1.49 Å, 1 Mn at 2.00 Å
O ×2 at 0.8895 0.0646 0.2465; neighbours 1 P at 1.55 Å, 1 Sn at 2.09 Å, 1 Mn at 2.32 Å
O ×2 at 0.1027 0.4890 0.3319; neighbours 1 P at 1.52 Å, 1 Mn at 1.87 Å
O ×2 at 0.8188 0.0461 0.5846; neighbours 1 P at 1.49 Å, 1 Mn at 2.04 Å
O ×2 at 0.5842 0.2581 0.4229; neighbours 1 P at 1.60 Å, 1 Mn at 2.00 Å, 1 Sn at 2.14 Å
O ×2 at 0.0584 0.2491 0.8988; neighbours 1 P at 1.56 Å, 1 Sn at 2.04 Å, 1 Mn at 2.34 Å
O ×2 at 0.2569 0.4281 0.6033; neighbours 1 P at 1.58 Å, 1 Sn at 2.04 Å, 1 Mn at 2.25 Å
O ×2 at 0.4113 0.1841 0.9560; neighbours 1 P at 1.49 Å, 1 Mn at 2.04 Å
O ×2 at 0.4163 0.5874 0.2632; neighbours 1 P at 1.60 Å, 1 Mn at 2.00 Å, 1 Sn at 2.11 Å
O ×2 at 0.7607 0.1015 0.9268; neighbours 1 P at 1.56 Å, 1 Sn at 2.02 Å, 1 Mn at 2.23 Å
O ×2 at 0.9763 0.4022 0.1762; neighbours 1 P at 1.48 Å, 1 Mn at 2.01 Å
Volume 217.9 Å³ per formula unit, formation energy -40.84 eV per formula unit